## Crystal structure (calculated, ±0.03 eV/atom)

LiV5F11
Space group P2_1/c (No. 14), 68 atoms in the conventional cell
Cell: a = 7.910 Å, b = 14.135 Å, c = 10.599 Å, β = 129.22 °
Li ×4 at 0.2224 0.9781 0.5976; neighbours 4 F at 1.85–2.10 Å
V ×4 at 0.7611 0.8296 0.5519; neighbours 6 F at 2.07–2.08 Å
V ×4 at 0.0076 0.3278 0.5710; neighbours 6 F at 2.06–2.09 Å
V ×4 at 0.7497 0.1743 0.6900; neighbours 6 F at 2.04–2.11 Å
V ×4 at 0.9643 0.5028 0.7315; neighbours 6 F at 2.04–2.11 Å
V ×4 at 0.5057 0.6621 0.6668; neighbours 6 F at 2.03–2.11 Å
F ×4 at 0.7629 0.4124 0.5303; neighbours 3 V at 2.08–2.10 Å
F ×4 at 0.7972 0.0824 0.5665; neighbours 1 Li at 1.85 Å, 2 V at 2.04–2.07 Å
F ×4 at 0.4908 0.2508 0.4901; neighbours 3 V at 2.08 Å
F ×4 at 0.9994 0.6001 0.6026; neighbours 3 V at 2.07 Å
F ×4 at 0.9878 0.9225 0.5837; neighbours 2 Li at 1.93–2.10 Å, 2 V at 2.07 Å
F ×4 at 0.7193 0.5567 0.7247; neighbours 1 Li at 1.97 Å, 2 V at 2.03 Å
F ×4 at 0.2557 0.2414 0.6264; neighbours 3 V at 2.06–2.10 Å
F ×4 at 0.7911 0.9135 0.7270; neighbours 3 V at 2.07–2.11 Å
F ×4 at 0.2570 0.7420 0.6371; neighbours 3 V at 2.09–2.11 Å
F ×4 at 0.9988 0.2567 0.7381; neighbours 3 V at 2.06–2.07 Å
F ×4 at 0.4935 0.0971 0.6539; neighbours 3 V at 2.08–2.11 Å
Volume 229.5 Å³ per formula unit, formation energy -2.884 eV/atom


### Mn11Ta4O21
Space group P-3c1 (No. 165), 72 atoms in the conventional cell
Cell: a = 5.357 Å, c = 33.807 Å
Ta ×4 at 0.3333 0.6667 0.0713
Ta ×4 at 0.0000 0.0000 0.2050
Mn ×4 at 0.0000 0.0000 0.0864
Mn ×4 at 0.3333 0.6667 0.9807
Mn ×4 at 0.3333 0.6667 0.1571
Mn ×4 at 0.6667 0.3333 0.1351
Mn ×4 at 0.6667 0.3333 0.2265
Mn ×2 at 0.0000 0.0000 0.0000
O ×12 at 0.6493 0.6965 0.0364
O ×12 at 0.3438 0.3793 0.1068
O ×12 at 0.6976 0.6651 0.1809
O ×6 at 0.2770 0.2770 0.2500
Volume 420.1 Å³ per formula unit, formation energy -2.497 eV/atom